Crystal structures (computed, machine-learned potential, ±0.03 eV/atom)

Co2Mn3TiP6O24
Space group P1 (No. 1), 36 atoms in the conventional cell
Cell: a = 8.215 Å, b = 8.385 Å, c = 8.401 Å, α = 119.07 °, β = 90.35 °, γ = 118.89 °
Ti ×1; neighbours 6 O at 1.84–2.01 Å
Mn ×1; neighbours 6 O at 1.82–1.94 Å
Mn ×1; neighbours 6 O at 1.86–2.21 Å
Mn ×1; neighbours 6 O at 1.88–2.22 Å
Co ×1; neighbours 6 O at 2.09–2.29 Å
Co ×1; neighbours 6 O at 2.04–2.17 Å
P ×1; neighbours 4 O at 1.48–1.56 Å
P ×1; neighbours 4 O at 1.51–1.56 Å
P ×1; neighbours 4 O at 1.50–1.54 Å
P ×1; neighbours 4 O at 1.50–1.55 Å
P ×1; neighbours 4 O at 1.51–1.56 Å
P ×1; neighbours 4 O at 1.49–1.56 Å
O ×1; neighbours 1 P at 1.50 Å, 1 Mn at 1.86 Å
O ×1; neighbours 1 P at 1.48 Å, 1 Mn at 2.00 Å
O ×1; neighbours 1 P at 1.55 Å, 1 Mn at 1.92 Å, 1 Co at 2.22 Å
O ×1; neighbours 1 P at 1.51 Å, 1 Mn at 1.87 Å
O ×1; neighbours 1 P at 1.53 Å, 1 Ti at 1.87 Å
O ×1; neighbours 1 P at 1.53 Å, 1 Mn at 1.94 Å, 1 Co at 2.17 Å
O ×1; neighbours 1 P at 1.56 Å, 1 Mn at 1.94 Å, 1 Co at 2.12 Å
O ×1; neighbours 1 P at 1.51 Å, 1 Co at 2.05 Å, 1 Mn at 2.21 Å
O ×1; neighbours 1 P at 1.54 Å, 1 Mn at 1.84 Å
O ×1; neighbours 1 P at 1.54 Å, 1 Mn at 1.95 Å, 1 Co at 2.14 Å
O ×1; neighbours 1 P at 1.56 Å, 1 Ti at 2.01 Å, 1 Co at 2.10 Å
O ×1; neighbours 1 P at 1.53 Å, 1 Mn at 1.82 Å
O ×1; neighbours 1 P at 1.53 Å, 1 Ti at 1.84 Å
O ×1; neighbours 1 P at 1.56 Å, 1 Mn at 1.93 Å, 1 Co at 2.09 Å
O ×1; neighbours 1 P at 1.55 Å, 1 Mn at 1.94 Å, 1 Co at 2.14 Å
O ×1; neighbours 1 P at 1.53 Å, 1 Ti at 1.86 Å
O ×1; neighbours 1 P at 1.52 Å, 1 Co at 2.04 Å, 1 Mn at 2.22 Å
O ×1; neighbours 1 P at 1.56 Å, 1 Ti at 2.01 Å, 1 Co at 2.13 Å
O ×1; neighbours 1 P at 1.54 Å, 1 Mn at 1.95 Å, 1 Co at 2.16 Å
O ×1; neighbours 1 P at 1.53 Å, 1 Mn at 1.84 Å
O ×1; neighbours 1 P at 1.51 Å, 1 Mn at 1.89 Å
O ×1; neighbours 1 P at 1.54 Å, 1 Ti at 1.98 Å, 1 Co at 2.29 Å
O ×1; neighbours 1 P at 1.49 Å, 1 Mn at 2.04 Å
O ×1; neighbours 1 P at 1.50 Å, 1 Mn at 1.88 Å
Volume 420.3 Å³ per formula unit, formation energy −2.328 eV/atom

Co2MnTi3P6O24
Space group R3 (No. 146), 108 atoms in the conventional cell
Cell: a = 8.554 Å, c = 20.429 Å
Ti ×3; neighbours 6 O at 1.87–2.03 Å
Ti ×3; neighbours 6 O at 1.84–1.99 Å
Ti ×3; neighbours 6 O at 1.85–2.07 Å
Mn ×3; neighbours 6 O at 2.02–2.19 Å
Co ×3; neighbours 6 O at 2.11–2.14 Å
Co ×3; neighbours 6 O at 2.15–2.18 Å
P ×9; neighbours 4 O at 1.48–1.56 Å
P ×9; neighbours 4 O at 1.50–1.54 Å
O ×9; neighbours 1 P at 1.53 Å, 1 Ti at 1.84 Å
O ×9; neighbours 1 P at 1.55 Å, 1 Ti at 2.03 Å, 1 Co at 2.14 Å
O ×9; neighbours 1 P at 1.48 Å, 1 Mn at 2.02 Å
O ×9; neighbours 1 P at 1.55 Å, 1 Ti at 1.99 Å, 1 Co at 2.18 Å
O ×9; neighbours 1 P at 1.54 Å, 1 Ti at 1.87 Å
O ×9; neighbours 1 P at 1.50 Å, 1 Co at 2.11 Å, 1 Mn at 2.19 Å
O ×9; neighbours 1 P at 1.54 Å, 1 Ti at 2.07 Å, 1 Co at 2.15 Å
O ×9; neighbours 1 P at 1.56 Å, 1 Ti at 1.85 Å
Volume 431.5 Å³ per formula unit, formation energy −2.587 eV/atom
Same arrangement of atoms: Ni2MnTi3P6O24, Co2Fe3SnP6O24, Ni2CrTi3P6O24, Cu2Ti3SnP6O24

CoMn2V3P6O24
Space group R3 (No. 146), 108 atoms in the conventional cell
Cell: a = 8.493 Å, c = 20.615 Å
Mn ×3; neighbours 6 O at 2.15–2.22 Å
Mn ×3; neighbours 6 O at 2.21–2.24 Å
V ×3; neighbours 6 O at 1.83–1.96 Å
V ×3; neighbours 6 O at 1.86–1.98 Å
V ×3; neighbours 6 O at 1.84–2.02 Å
Co ×3; neighbours 6 O at 1.97–2.11 Å
P ×9; neighbours 4 O at 1.48–1.55 Å
P ×9; neighbours 4 O at 1.51–1.54 Å
O ×9; neighbours 1 P at 1.55 Å, 1 V at 1.84 Å
O ×9; neighbours 1 P at 1.55 Å, 1 V at 1.98 Å, 1 Mn at 2.22 Å
O ×9; neighbours 1 P at 1.48 Å, 1 Co at 1.97 Å
O ×9; neighbours 1 P at 1.55 Å, 1 V at 1.96 Å, 1 Mn at 2.24 Å
O ×9; neighbours 1 P at 1.54 Å, 1 V at 1.86 Å
O ×9; neighbours 1 P at 1.51 Å, 1 Co at 2.11 Å, 1 Mn at 2.15 Å
O ×9; neighbours 1 P at 1.54 Å, 1 V at 2.02 Å, 1 Mn at 2.21 Å
O ×9; neighbours 1 P at 1.53 Å, 1 V at 1.83 Å
Volume 429.3 Å³ per formula unit, formation energy −2.423 eV/atom
Same arrangement of atoms: NiFe2Ti3P6O24, Li2Ti3SnP6O24, CoFe2V3P6O24, Cu2Ti3SnP6O24

Co3Mn3Sb2O16
Space group Cm (No. 8), 48 atoms in the conventional cell
Cell: a = 9.747 Å, b = 5.643 Å, c = 9.035 Å, β = 90.34 °
Mn ×2; neighbours 6 O at 1.88–1.91 Å
Mn ×4; neighbours 6 O at 1.87–1.92 Å, 1 Mn at 2.80 Å
Co ×4; neighbours 6 O at 1.86–1.92 Å
Co ×2; neighbours 6 O at 1.89–1.92 Å
Sb ×2; neighbours 6 O at 1.94–2.04 Å
Sb ×2; neighbours 6 O at 1.93–2.07 Å
O ×4; neighbours 1 Mn at 1.90 Å, 1 Co at 1.92 Å, 1 Sb at 1.94 Å
O ×2; neighbours 2 Co at 1.89 Å, 1 Sb at 2.02 Å
O ×2; neighbours 2 Co at 1.86 Å, 1 Mn at 1.88 Å
O ×2; neighbours 2 Co at 1.87 Å, 1 Mn at 1.88 Å
O ×2; neighbours 2 Mn at 1.87 Å, 1 Co at 1.90 Å
O ×4; neighbours 1 Co at 1.89 Å, 1 Mn at 1.91 Å, 1 Sb at 2.04 Å
O ×2; neighbours 2 Co at 1.90 Å, 1 Sb at 1.93 Å
O ×2; neighbours 2 Mn at 1.92 Å, 1 Sb at 1.96 Å
O ×4; neighbours 1 Co at 1.89 Å, 1 Mn at 1.90 Å, 1 Sb at 2.03 Å
O ×2; neighbours 2 Mn at 1.88 Å, 1 Co at 1.89 Å
O ×4; neighbours 1 Mn at 1.90 Å, 1 Co at 1.92 Å, 1 Sb at 1.94 Å
O ×2; neighbours 2 Mn at 1.91 Å, 1 Sb at 2.07 Å
Volume 248.5 Å³ per formula unit, formation energy −1.494 eV/atom

Co3Mn3Sn2O16
Space group Cm (No. 8), 48 atoms in the conventional cell
Cell: a = 9.754 Å, b = 5.641 Å, c = 9.241 Å, β = 90.95 °
Mn ×2; neighbours 6 O at 1.89 Å
Mn ×4; neighbours 6 O at 1.89 Å, 1 Mn at 2.80 Å
Co ×4; neighbours 6 O at 1.85–1.90 Å
Co ×2; neighbours 6 O at 1.85–1.91 Å
Sn ×2; neighbours 6 O at 1.99–2.11 Å
Sn ×2; neighbours 6 O at 2.00–2.11 Å
O ×4; neighbours 1 Co at 1.85 Å, 1 Mn at 1.90 Å, 1 Sn at 2.02 Å
O ×2; neighbours 2 Co at 1.87 Å, 1 Sn at 2.10 Å
O ×2; neighbours 2 Co at 1.89 Å, 1 Mn at 1.89 Å
O ×2; neighbours 1 Mn at 1.89 Å, 2 Co at 1.90 Å
O ×2; neighbours 2 Mn at 1.89 Å, 1 Co at 1.91 Å
O ×4; neighbours 1 Co at 1.87 Å, 1 Mn at 1.89 Å, 1 Sn at 2.11 Å
O ×2; neighbours 2 Co at 1.85 Å, 1 Sn at 2.03 Å
O ×2; neighbours 2 Mn at 1.89 Å, 1 Sn at 1.99 Å
O ×4; neighbours 1 Co at 1.88 Å, 1 Mn at 1.90 Å, 1 Sn at 2.10 Å
O ×2; neighbours 2 Mn at 1.90 Å, 1 Co at 1.90 Å
O ×4; neighbours 1 Co at 1.86 Å, 1 Mn at 1.90 Å, 1 Sn at 2.00 Å
O ×2; neighbours 2 Mn at 1.89 Å, 1 Sn at 2.11 Å
Volume 254.2 Å³ per formula unit, formation energy −1.454 eV/atom

Sr4CoMn2O9
Space group P321 (No. 150), 48 atoms in the conventional cell
Cell: a = 9.538 Å, c = 7.745 Å
Sr ×6; neighbours 9 O at 2.41–2.87 Å
Sr ×3; neighbours 8 O at 2.45–2.69 Å
Sr ×3; neighbours 10 O at 2.55–2.97 Å
Mn ×2; neighbours 6 O at 1.87–1.93 Å, 1 Mn at 2.54 Å, 1 Co at 2.60 Å
Mn ×2; neighbours 6 O at 1.84–1.98 Å, 1 Mn at 2.57 Å, 1 Co at 2.57 Å
Mn ×2; neighbours 6 O at 1.87–1.96 Å, 1 Mn at 2.57 Å, 1 Co at 2.61 Å
Co ×2; neighbours 6 O at 2.13–2.16 Å, 2 Mn at 2.57–2.61 Å
Co ×1; neighbours 6 O at 2.17 Å, 2 Mn at 2.60 Å
O ×6; neighbours 1 Mn at 1.87 Å, 1 Co at 2.16 Å, 4 Sr at 2.50–2.75 Å
O ×6; neighbours 1 Mn at 1.87 Å, 1 Co at 2.17 Å, 4 Sr at 2.45–2.83 Å
O ×6; neighbours 2 Mn at 1.96–1.98 Å, 4 Sr at 2.54–2.68 Å
O ×3; neighbours 2 Mn at 1.93 Å, 4 Sr at 2.52–2.70 Å
O ×6; neighbours 1 Mn at 1.84 Å, 1 Co at 2.13 Å, 4 Sr at 2.41–2.97 Å
Volume 203.4 Å³ per formula unit, formation energy −2.585 eV/atom

Co2MnTeO6
Space group P1 (No. 1), 20 atoms in the conventional cell
Cell: a = 6.081 Å, b = 6.092 Å, c = 6.121 Å, α = 89.67 °, β = 89.95 °, γ = 89.56 °
Mn ×1; neighbours 6 O at 2.08–2.38 Å
Mn ×1; neighbours 6 O at 2.08–2.31 Å
Co ×1; neighbours 6 O at 2.06–2.28 Å
Co ×1; neighbours 6 O at 2.05–2.34 Å
Co ×1; neighbours 6 O at 2.05–2.26 Å
Co ×1; neighbours 6 O at 2.04–2.30 Å
Te ×1; neighbours 6 O at 1.92 Å
Te ×1; neighbours 6 O at 1.91 Å
O ×1; neighbours 1 Te at 1.91 Å, 1 Co at 2.11 Å, 2 Mn at 2.16–2.20 Å
O ×1; neighbours 1 Te at 1.92 Å, 2 Co at 2.07–2.19 Å, 1 Mn at 2.18 Å
O ×1; neighbours 1 Te at 1.92 Å, 2 Co at 2.06–2.11 Å, 1 Mn at 2.24 Å
O ×1; neighbours 1 Te at 1.91 Å, 1 Mn at 2.10 Å, 2 Co at 2.12–2.14 Å
O ×1; neighbours 1 Te at 1.92 Å, 3 Co at 2.06–2.19 Å
O ×1; neighbours 1 Te at 1.92 Å, 1 Mn at 2.08 Å, 2 Co at 2.12–2.17 Å
O ×1; neighbours 1 Te at 1.92 Å, 1 Co at 2.08 Å, 2 Mn at 2.09–2.31 Å
O ×1; neighbours 1 Te at 1.92 Å, 1 Mn at 2.08 Å, 2 Co at 2.10–2.28 Å
O ×1; neighbours 1 Te at 1.92 Å, 2 Co at 2.06–2.11 Å, 1 Mn at 2.38 Å
O ×1; neighbours 1 Te at 1.92 Å, 2 Co at 2.05–2.26 Å, 1 Mn at 2.17 Å
O ×1; neighbours 1 Te at 1.92 Å, 2 Co at 2.05–2.30 Å, 1 Mn at 2.19 Å
O ×1; neighbours 1 Te at 1.92 Å, 3 Co at 2.04–2.34 Å
Volume 113.4 Å³ per formula unit, formation energy −1.460 eV/atom

Co3Mn3Te2O16
Space group P1 (No. 1), 24 atoms in the conventional cell
Cell: a = 5.653 Å, b = 5.668 Å, c = 8.987 Å, α = 89.82 °, β = 89.03 °, γ = 60.43 °
Mn ×1; neighbours 6 O at 1.86–1.94 Å
Mn ×1; neighbours 6 O at 1.86–1.95 Å
Mn ×1; neighbours 6 O at 1.85–2.13 Å
Co ×1; neighbours 6 O at 1.87–1.96 Å
Co ×1; neighbours 6 O at 1.87–1.94 Å
Co ×1; neighbours 6 O at 1.88–1.97 Å
Te ×1; neighbours 6 O at 1.88–1.99 Å
Te ×1; neighbours 6 O at 1.90–2.00 Å
O ×1; neighbours 1 Te at 1.92 Å, 1 Mn at 1.95 Å, 1 Co at 1.97 Å
O ×1; neighbours 2 Co at 1.90 Å, 1 Te at 1.97 Å
O ×1; neighbours 1 Mn at 1.86 Å, 2 Co at 1.87 Å
O ×1; neighbours 1 Mn at 1.86 Å, 2 Co at 1.89 Å
O ×1; neighbours 2 Mn at 1.85 Å, 1 Co at 1.89 Å
O ×1; neighbours 1 Te at 1.88 Å, 1 Co at 1.95 Å, 1 Mn at 1.97 Å
O ×1; neighbours 1 Co at 1.91 Å, 1 Mn at 1.94 Å, 1 Te at 1.99 Å
O ×1; neighbours 1 Co at 1.89 Å, 1 Mn at 1.91 Å, 1 Te at 1.99 Å
O ×1; neighbours 1 Te at 1.90 Å, 2 Co at 1.93–1.95 Å
O ×1; neighbours 1 Te at 1.88 Å, 2 Mn at 1.94–2.03 Å
O ×1; neighbours 1 Co at 1.90 Å, 1 Mn at 1.92 Å, 1 Te at 2.00 Å
O ×1; neighbours 1 Co at 1.88 Å, 1 Te at 1.95 Å, 1 Mn at 2.04 Å
O ×1; neighbours 2 Mn at 1.86 Å, 1 Co at 1.88 Å
O ×1; neighbours 1 Te at 1.92 Å, 1 Mn at 1.92 Å, 1 Co at 1.96 Å
O ×1; neighbours 2 Mn at 1.88–2.13 Å, 1 Te at 1.97 Å
O ×1; neighbours 1 Te at 1.90 Å, 1 Mn at 1.94 Å, 1 Co at 1.94 Å
Volume 250.4 Å³ per formula unit, formation energy −1.381 eV/atom